Crystal structure (calculated, ±3 kJ/mol per atom)

### B4CCl6O
Space group R3m (No. 160), 36 atoms in the conventional cell
Cell: a = 10.839 Å, c = 7.399 Å
B ×9; neighbours 1 B at 1.70 Å, 2 Cl at 1.75 Å
B ×3; neighbours 1 C at 1.53 Å, 3 B at 1.70 Å
C ×3; neighbours 1 O at 1.12 Å, 1 B at 1.53 Å
Cl ×9; neighbours 1 B at 1.76 Å
Cl ×9; neighbours 1 B at 1.75 Å
O ×3; neighbours 1 C at 1.12 Å
Volume 250.9 Å³ per formula unit, formation energy -958 kJ/mol

* * *

Crystal structures (±0.9 kcal/mol per atom)

ThTe3
Space group P2_1/m (No. 11), 8 atoms in the conventional cell
Cell: a = 6.164 Å, b = 4.362 Å, c = 10.359 Å, β = 97.36 °
Th ×2; neighbours 8 Te at 3.17–3.25 Å, 6 Th at 4.36–5.03 Å
Te ×2; neighbours 1 Te at 2.76 Å, 2 Th at 3.17 Å
Te ×2; neighbours 4 Th at 3.17–3.25 Å
Te ×2; neighbours 1 Te at 2.76 Å, 2 Th at 3.19 Å
Volume 138.1 Å³ per formula unit, formation energy -105 kcal/mol

---

Rb2NaTlBr6
Space group Fm-3m (No. 225), 40 atoms in the conventional cell
Cell: a = 10.999 Å
Rb ×8; neighbours 12 Br at 3.89 Å
Na ×4; neighbours 6 Br at 2.81 Å
Tl ×4; neighbours 6 Br at 2.69 Å
Br ×24; neighbours 1 Tl at 2.69 Å, 1 Na at 2.81 Å, 4 Rb at 3.89 Å
Volume 332.6 Å³ per formula unit, formation energy -318 kcal/mol